Relaxed crystal structures (calculated, machine-learned potential, ±5 kJ/mol per atom)

### Ca2RhPd
Space group Fm-3m (No. 225), 16 atoms in the conventional cell
Cell: a = 6.870 Å
Ca ×8 at 0.7500 0.2500 0.2500; neighbours 4 Rh at 2.97 Å, 4 Pd at 2.97 Å, 6 Ca at 3.44 Å
Pd ×4 at 0.5000 0.5000 0.0000; neighbours 8 Ca at 2.97 Å, 6 Rh at 3.44 Å
Rh ×4 at 0.0000 0.5000 0.0000; neighbours 8 Ca at 2.97 Å, 6 Pd at 3.44 Å
Volume 81.1 Å³ per formula unit, formation energy -145 kJ/mol
Same arrangement of atoms: LiMg2Pt, Co2ZnGa, Ti2VOs, CrNi2In

---

### Li4CoCr2V3P6O24
Space group P1 (No. 1), 40 atoms in the conventional cell
Cell: a = 8.224 Å, b = 8.316 Å, c = 8.657 Å, α = 94.28 °, β = 116.94 °, γ = 115.69 °
Li ×1 at 0.5262 0.2749 0.3687; neighbours 5 O at 1.99–2.20 Å
Li ×1 at 0.5055 0.7307 0.6579; neighbours 5 O at 1.89–2.22 Å
Li ×1 at 0.0751 0.3498 0.8772; neighbours 4 O at 2.00–2.36 Å
Li ×1 at 0.7703 0.1251 0.1191; neighbours 4 O at 1.90–2.20 Å
V ×1 at 0.7097 0.6383 0.3449; neighbours 6 O at 1.90–2.15 Å
V ×1 at 0.2980 0.8610 0.1567; neighbours 6 O at 1.93–2.12 Å
V ×1 at 0.2978 0.3602 0.6626; neighbours 6 O at 2.08–2.26 Å
Cr ×1 at 0.0014 0.9993 0.9975; neighbours 6 O at 2.04–2.49 Å
Cr ×1 at 0.0127 0.5100 0.5105; neighbours 6 O at 2.07–2.49 Å
Co ×1 at 0.6181 0.1416 0.7628; neighbours 5 O at 1.96–2.39 Å
P ×1 at 0.2110 0.9170 0.4623; neighbours 4 O at 1.52–1.55 Å
P ×1 at 0.8124 0.5628 0.7572; neighbours 4 O at 1.51–1.57 Å
P ×1 at 0.4629 0.2417 0.0330; neighbours 4 O at 1.51–1.58 Å
P ×1 at 0.5342 0.7561 0.9807; neighbours 4 O at 1.52–1.55 Å
P ×1 at 0.2238 0.4553 0.2621; neighbours 4 O at 1.52–1.55 Å
P ×1 at 0.7839 0.0669 0.5312; neighbours 4 O at 1.50–1.56 Å
O ×1 at 0.6048 0.5467 0.7143; neighbours 1 P at 1.51 Å, 1 Li at 2.02 Å, 1 V at 2.11 Å
O ×1 at 0.3219 0.3024 0.9025; neighbours 1 P at 1.51 Å, 1 V at 2.11 Å, 1 Li at 2.15 Å
O ×1 at 0.2841 0.1154 0.5637; neighbours 1 P at 1.52 Å, 1 V at 2.08 Å, 1 Co at 2.39 Å
O ×1 at 0.1516 0.9035 0.2637; neighbours 1 P at 1.54 Å, 1 V at 1.94 Å, 1 Cr at 2.45 Å
O ×1 at 0.3942 0.8854 0.5735; neighbours 1 P at 1.53 Å, 1 Li at 1.89 Å, 1 Co at 1.99 Å
O ×1 at 0.0167 0.7482 0.4481; neighbours 1 P at 1.55 Å, 1 V at 1.96 Å, 1 Cr at 2.08 Å
O ×1 at 0.0020 0.7569 0.9055; neighbours 1 P at 1.54 Å, 1 Cr at 2.12 Å, 1 V at 2.12 Å
O ×1 at 0.8151 0.5450 0.5767; neighbours 1 P at 1.57 Å, 1 Cr at 2.07 Å, 1 V at 2.15 Å, 1 Li at 2.20 Å
O ×1 at 0.4822 0.8733 0.0719; neighbours 1 P at 1.52 Å, 1 V at 1.93 Å, 1 Li at 2.20 Å
O ×1 at 0.6591 0.3895 0.2238; neighbours 1 P at 1.55 Å, 1 V at 2.02 Å, 1 Li at 2.05 Å, 1 Cr at 2.49 Å
O ×1 at 0.6987 0.8961 0.9424; neighbours 1 P at 1.55 Å, 2 Li at 2.02–2.13 Å, 1 Cr at 2.04 Å
O ×1 at 0.2191 0.6084 0.1779; neighbours 1 P at 1.52 Å, 1 V at 1.96 Å
O ×1 at 0.8374 0.4037 0.8180; neighbours 1 P at 1.52 Å, 1 Co at 1.97 Å, 1 Li at 2.04 Å
O ×1 at 0.3170 0.0960 0.0883; neighbours 1 P at 1.58 Å, 1 V at 2.05 Å, 1 Cr at 2.06 Å, 1 Li at 2.13 Å
O ×1 at 0.3336 0.6078 0.7960; neighbours 1 P at 1.53 Å, 1 V at 2.11 Å, 1 Li at 2.22 Å, 1 Cr at 2.38 Å
O ×1 at 0.5535 0.1634 0.9522; neighbours 1 P at 1.52 Å, 1 Li at 1.90 Å, 1 Co at 1.96 Å
O ×1 at 0.2040 0.4779 0.4307; neighbours 1 P at 1.55 Å, 1 Cr at 2.08 Å, 1 Li at 2.21 Å, 1 V at 2.26 Å
O ×1 at 0.0414 0.2571 0.1174; neighbours 1 P at 1.54 Å, 2 Li at 2.02–2.36 Å, 1 Cr at 2.13 Å
O ×1 at 0.9692 0.2534 0.5507; neighbours 1 P at 1.56 Å, 1 Cr at 2.09 Å, 1 V at 2.11 Å
O ×1 at 0.5782 0.0644 0.4011; neighbours 1 P at 1.54 Å, 1 Li at 1.99 Å, 1 V at 2.08 Å
O ×1 at 0.8256 0.0852 0.7265; neighbours 1 P at 1.55 Å, 1 Li at 2.00 Å, 1 Co at 2.10 Å, 1 Cr at 2.49 Å
O ×1 at 0.7763 0.8927 0.4584; neighbours 1 P at 1.50 Å, 1 V at 1.98 Å
O ×1 at 0.6345 0.6680 0.1115; neighbours 1 P at 1.52 Å, 1 V at 1.90 Å
O ×1 at 0.4369 0.4691 0.3238; neighbours 1 P at 1.53 Å, 1 V at 1.97 Å, 1 Li at 2.04 Å
Volume 447.8 Å³ per formula unit, formation energy -9425 kJ/mol

---

### Fe5O3F7
Space group P-1 (No. 2), 30 atoms in the conventional cell
Cell: a = 4.668 Å, b = 4.688 Å, c = 15.355 Å, α = 89.89 °, β = 89.61 °, γ = 89.43 °
Fe ×2 at 0.9618 0.0284 0.1920; neighbours 2 O at 1.87 Å, 4 F at 2.01–2.12 Å
Fe ×1 at 0.0000 0.0000 0.0000; neighbours 2 O at 1.97 Å, 4 F at 2.08–2.17 Å
Fe ×2 at 0.9625 0.0336 0.6016; neighbours 1 O at 1.93 Å, 5 F at 2.07–2.10 Å
Fe ×2 at 0.5427 0.5265 0.1056; neighbours 2 O at 1.86–1.90 Å, 4 F at 2.02–2.09 Å
Fe ×2 at 0.5001 0.5007 0.6988; neighbours 2 O at 1.89–1.93 Å, 4 F at 2.01–2.08 Å
Fe ×1 at 0.5000 0.5000 0.5000; neighbours 2 O at 1.92 Å, 4 F at 1.98–2.09 Å
O ×2 at 0.1958 0.1781 0.8998; neighbours 3 Fe at 1.86–1.97 Å
O ×2 at 0.3064 0.6744 0.7972; neighbours 3 Fe at 1.87–1.93 Å
O ×2 at 0.3272 0.6710 0.3995; neighbours 3 Fe at 1.89–1.93 Å
F ×2 at 0.2125 0.2275 0.1041; neighbours 3 Fe at 2.01–2.17 Å
F ×2 at 0.1983 0.1916 0.7059; neighbours 3 Fe at 2.02–2.09 Å
F ×2 at 0.2038 0.2006 0.5001; neighbours 3 Fe at 1.98–2.07 Å
F ×2 at 0.1990 0.1973 0.2924; neighbours 3 Fe at 2.01–2.09 Å
F ×2 at 0.2952 0.7201 0.2013; neighbours 3 Fe at 2.07–2.12 Å
F ×2 at 0.3119 0.6815 0.0012; neighbours 3 Fe at 2.02–2.08 Å
F ×2 at 0.2821 0.7142 0.6004; neighbours 3 Fe at 2.08–2.10 Å
Volume 168.0 Å³ per formula unit, formation energy -3194 kJ/mol